# Relaxed crystal structure (calculated, ±0.03 eV per atom)

Sm4N2S3
Space group C2/m (No. 12), 18 atoms in the conventional cell
Cell: a = 13.135 Å, b = 3.900 Å, c = 10.077 Å, β = 129.69 °
Sm ×4; neighbours 3 N at 2.28–2.37 Å, 3 S at 2.90–2.96 Å
Sm ×4; neighbours 1 N at 2.18 Å, 5 S at 2.78–3.03 Å
S ×2; neighbours 6 Sm at 2.84–2.90 Å
S ×4; neighbours 5 Sm at 2.78–3.03 Å
N ×4; neighbours 4 Sm at 2.18–2.37 Å
Volume 198.6 Å³ per formula unit, formation energy −18.91 eV per formula unit